## Relaxed crystal structures (calculated, from a machine-learned potential, ±0.03 eV per atom)

MgMo2WSe4S2
Space group P3m1 (No. 156), 10 atoms in the conventional cell
Cell: a = 3.233 Å, c = 21.686 Å
Mg ×1 at 0.3333 0.6667 0.8490; neighbours 2 Se at 2.84–2.90 Å
Mo ×1 at 0.0000 0.0000 0.0575; neighbours 6 Se at 2.51 Å
Mo ×1 at 0.3333 0.6667 0.3467; neighbours 6 S at 2.42 Å
W ×1 at 0.0000 0.0000 0.6371; neighbours 6 Se at 2.52 Å
Se ×1 at 0.3333 0.6667 0.9798; neighbours 3 Mo at 2.51 Å, 1 Mg at 2.84 Å
Se ×1 at 0.3333 0.6667 0.5591; neighbours 3 W at 2.52 Å
Se ×1 at 0.3333 0.6667 0.1351; neighbours 3 Mo at 2.51 Å
Se ×1 at 0.3333 0.6667 0.7151; neighbours 3 W at 2.52 Å, 1 Mg at 2.90 Å
S ×1 at 0.0000 0.0000 0.4175; neighbours 3 Mo at 2.42 Å
S ×1 at 0.0000 0.0000 0.2759; neighbours 3 Mo at 2.42 Å
Volume 196.3 Å³ per formula unit, formation energy −6.80 eV per formula unit

BaMgCo2HoO6
Space group Pm (No. 6), 11 atoms in the conventional cell
Cell: a = 3.870 Å, b = 3.685 Å, c = 11.632 Å, β = 90.04 °
Ba ×1 at 0.5048 0.0000 0.4536; neighbours 10 O at 2.66–3.00 Å
Ho ×1 at 0.4444 0.0000 0.1549; neighbours 8 O at 2.23–3.05 Å
Mg ×1 at 0.5005 0.0000 0.7298; neighbours 4 O at 1.93–2.03 Å
Co ×1 at 0.0031 0.5000 0.6384; neighbours 5 O at 1.94–2.10 Å
Co ×1 at 0.0033 0.5000 0.2873; neighbours 6 O at 1.86–2.02 Å
O ×1 at 0.0596 0.5000 0.1145; neighbours 1 Co at 2.02 Å, 4 Ho at 2.42–3.05 Å
O ×1 at 0.0013 0.5000 0.4582; neighbours 2 Co at 1.99–2.10 Å, 4 Ba at 2.66–2.68 Å
O ×1 at 0.9999 0.0000 0.7240; neighbours 2 Mg at 1.93 Å, 2 Co at 2.09 Å
O ×1 at 0.5006 0.5000 0.6574; neighbours 2 Co at 1.94–1.96 Å, 2 Mg at 2.03 Å, 2 Ba at 3.00 Å
O ×1 at 0.9789 0.0000 0.2673; neighbours 2 Co at 1.86 Å, 2 Ho at 2.23–2.45 Å, 2 Ba at 2.84–2.97 Å
O ×1 at 0.5035 0.5000 0.2729; neighbours 2 Co at 1.94 Å, 2 Ho at 2.31 Å, 2 Ba at 2.80 Å
Volume 165.9 Å³ per formula unit, formation energy −24.47 eV per formula unit